Crystal structures (computed, from a machine-learned potential, ±0.03 eV per atom)

Zr2Si2O5
Space group P1 (No. 1), 9 atoms in the conventional cell
Cell: a = 4.388 Å, b = 4.396 Å, c = 5.905 Å, α = 91.14 °, β = 90.59 °, γ = 118.59 °
Zr ×1 at 0.1128 0.8894 0.0001
Zr ×1 at 0.9052 0.0909 0.5005
Si ×1 at 0.5230 0.4994 0.7679
Si ×1 at 0.4998 0.4791 0.2310
O ×1 at 0.4257 0.0975 0.6772
O ×1 at 0.6081 0.8919 0.1549
O ×1 at 0.1084 0.3863 0.8464
O ×1 at 0.9042 0.5852 0.3218
O ×1 at 0.4127 0.5803 0.5003
Volume 100.0 Å³ per formula unit, formation energy -22.42 eV per formula unit

SmO3
Space group P6_3/m (No. 176), 8 atoms in the conventional cell
Cell: a = 6.560 Å, c = 3.483 Å
Sm ×2 at 0.6667 0.3333 0.2500
O ×6 at 0.0587 0.6331 0.2500
Volume 64.9 Å³ per formula unit, formation energy -6.11 eV per formula unit
Same arrangement of atoms: HoO3, YO3

Sm2O
Space group I4_1/amd (No. 141), 12 atoms in the conventional cell, origin choice 2
Cell: a = 4.869 Å, c = 10.588 Å
Sm ×8 at 0.0000 0.2500 0.6106
O ×4 at 0.0000 0.2500 0.3750
Volume 62.8 Å³ per formula unit, formation energy -6.09 eV per formula unit
Same arrangement of atoms: MgCl2

---

Crystal structures (±0.7 kcal/mol per atom)

### Sm2O3
Space group C2/m (No. 12), 30 atoms in the conventional cell
Cell: a = 14.095 Å, b = 3.598 Å, c = 8.794 Å, β = 99.86 °
Sm ×4 at 0.0334 0.0000 0.3128; neighbours 7 O at 2.24–3.14 Å
Sm ×4 at 0.3104 0.0000 0.3620; neighbours 7 O at 2.28–2.74 Å
Sm ×4 at 0.3647 0.0000 0.0109; neighbours 7 O at 2.29–2.63 Å
O ×2 at 0.0000 0.5000 0.5000; neighbours 6 Sm at 2.54–2.74 Å
O ×4 at 0.0270 0.5000 0.1567; neighbours 4 Sm at 2.26–2.42 Å
O ×4 at 0.2041 0.0000 0.1260; neighbours 5 Sm at 2.29–3.14 Å
O ×4 at 0.1751 0.0000 0.4727; neighbours 4 Sm at 2.24–2.30 Å
O ×4 at 0.1285 0.0000 0.7856; neighbours 5 Sm at 2.30–2.53 Å
Volume 73.2 Å³ per formula unit, formation energy -432 kcal/mol

### Sm2O
Space group P4/mmm (No. 123), 3 atoms in the conventional cell
Cell: a = 3.522 Å, c = 4.869 Å
Sm ×1 at 0.0000 0.0000 0.5000; neighbours 2 O at 2.43 Å
Sm ×1 at 0.5000 0.5000 0.0000; neighbours 4 O at 2.49 Å
O ×1 at 0.0000 0.0000 0.0000; neighbours 6 Sm at 2.43–2.49 Å
Volume 60.4 Å³ per formula unit, formation energy -141 kcal/mol

### SmO2
Space group I4/mmm (No. 139), 6 atoms in the conventional cell
Cell: a = 4.067 Å, c = 4.914 Å
Sm ×2 at 0.0000 0.0000 0.5000; neighbours 8 O at 2.38 Å
O ×4 at 0.0000 0.5000 0.7500; neighbours 4 Sm at 2.38 Å
Volume 40.6 Å³ per formula unit, formation energy -206 kcal/mol

### SmTi4SnO12
Space group Pm (No. 6), 18 atoms in the conventional cell
Cell: a = 5.249 Å, b = 7.759 Å, c = 5.260 Å, β = 90.04 °
Sm ×1 at 0.5162 0.5000 0.4481; neighbours 10 O at 2.31–2.93 Å
Ti ×2 at 0.0085 0.2567 0.4993; neighbours 6 O at 1.84–2.05 Å
Ti ×2 at 0.5072 0.7584 0.9893; neighbours 6 O at 1.81–2.04 Å
Sn ×1 at 0.9915 0.0000 0.0406; neighbours 8 O at 1.97–2.89 Å
O ×2 at 0.6841 0.2841 0.7012; neighbours 2 Ti at 1.81–2.02 Å, 1 Sm at 2.31 Å
O ×2 at 0.2986 0.2527 0.3028; neighbours 2 Ti at 1.84–1.98 Å, 1 Sm at 2.36 Å, 1 Sn at 2.89 Å
O ×2 at 0.1690 0.1785 0.8325; neighbours 1 Sn at 2.00 Å, 2 Ti at 2.02–2.04 Å
O ×2 at 0.7830 0.2895 0.2163; neighbours 2 Ti at 1.91 Å, 1 Sm at 2.47 Å, 1 Sn at 2.66 Å
O ×1 at 0.9758 0.0000 0.4150; neighbours 1 Sn at 1.97 Å, 2 Ti at 2.05 Å
O ×1 at 0.0652 0.5000 0.5491; neighbours 2 Ti at 1.93 Å, 2 Sm at 2.43–2.93 Å
O ×1 at 0.6146 0.0000 0.9882; neighbours 2 Ti at 1.96 Å, 1 Sn at 2.00 Å
O ×1 at 0.4393 0.5000 0.9726; neighbours 2 Ti at 2.04 Å, 2 Sm at 2.53–2.79 Å
Volume 214.2 Å³ per formula unit, formation energy -1183 kcal/mol